# Mixtures of solids and their lowest-energy products at 0 K (calculated)

2 HgCl2 + Pb → Hg2Cl2 + PbCl2
Formation energies (kJ/mol): HgCl2 -230; Pb 0; Hg2Cl2 -263; PbCl2 -359.
ΔE = 1×(-263) + 1×(-359) − 2×(-230) − 1×(0) = -162 ± 13 kJ/mol

TiI4 + HfI4: no products of lower energy found

RhI3 + 3 Na → Rh + 3 NaI
Formation energies (kJ/mol): RhI3 -129; Na 0; Rh 0; NaI -290.
ΔE = 1×(0) + 3×(-290) − 1×(-129) − 3×(0) = -741 ± 13 kJ/mol

Ce2Te3 + Gd → 2 CeTe + GdTe
Formation energies (kJ/mol): Ce2Te3 -851.8; Gd 0.0; CeTe -330.3; GdTe -303.3.
ΔE = 2×(-330.3) + 1×(-303.3) − 1×(-851.8) − 1×(0.0) ≈ -112 ± 20 kJ/mol

* * *

# Median bond lengths in relaxed crystals

| bond | neighbours | average length, median (Å) | average length, middle 80% (Å) | crystals | example |
| --- | --- | --- | --- | --- | --- |
| Hg(II)–Cl | 4 | 2.48 | 2.47–2.51 | 5 | Cs2HgCl4 |

* * *

# Crystal structures of HgNCl3O (±7 meV/atom)

a) P-1, 147.5 Å³ per formula unit, energy above the lowest 7 meV/atom; a = 4.321 Å, b = 7.841 Å, c = 17.425 Å, α = 90.0 °, β = 90.0 °, γ = 91.3 °
   Hg: 5 Cl at 2.31–3.14 Å
   N: 1 O at 1.09 Å
   Cl: 1 to 2 Hg at 2.31–3.14 Å
   O: 1 N at 1.09 Å

b) Pnma, 157.0 Å³ per formula unit, energy above the lowest 0 meV/atom; a = 7.377 Å, b = 4.859 Å, c = 17.513 Å
   Hg: 6 Cl at 2.32–3.17 Å
   N: 1 O at 1.09 Å
   Cl: 1 to 3 Hg at 2.32–3.17 Å
   O: 1 N at 1.09 Å

* * *

# Crystal structures of CoHgN6Cl5

1) P1, 259.2 Å³ per formula unit, relative energy 583 meV/atom; a = 5.068 Å, b = 8.463 Å, c = 12.363 Å, α = 100.2 °, β = 96.6 °, γ = 90.2 °
   Co: 4 N at 1.86–1.97 Å, 3 Cl at 2.27–2.46 Å
   Hg: 2 to 3 Cl at 2.29–3.05 Å, 1 to 2 N at 2.53–2.72 Å
   N: 0 to 2 Cl at 1.58–1.78 Å, 0 to 1 Co at 1.86–1.97 Å, 0 to 2 N at 1.14–1.23 Å, 0 to 1 Hg at 2.53–2.72 Å
   Cl: 0 to 2 Hg at 2.29–3.05 Å, 0 to 2 N at 1.58–1.78 Å, 0 to 1 Co at 2.27–2.46 Å

2) P2_1/c, 282.9 Å³ per formula unit, relative energy 0 meV/atom; a = 10.075 Å, b = 7.031 Å, c = 15.989 Å, β = 92.5 °
   Co: 3 N at 1.81–2.14 Å, 4 Cl at 2.19–2.99 Å
   Hg: 1 N at 2.04 Å, 3 Cl at 2.27–3.10 Å
   N: 0 to 2 Cl at 1.71–1.74 Å, 0 to 1 Co at 1.81–2.14 Å, 0 to 1 Hg at 2.04 Å, 0 to 1 N at 1.10 Å
   Cl: 0 to 1 N at 1.71–1.74 Å, 0 to 1 Co at 2.19–2.99 Å, 0 to 1 Hg at 2.27–3.10 Å